## Mixtures of solids and their lowest-energy products at 0 K (calculated, machine-learned potential)

PBr5 + CrBr3: no products of lower energy found
2 Sb2O5 + 2 Pb = Sb2O3 + Pb2Sb2O7   -279 ± 30 kJ/mol